Crystal structure (calculated, from a machine-learned potential, ±0.03 eV per atom)

Pb6B3BrO10
Space group Pbcm (No. 57), 80 atoms in the conventional cell
Cell: a = 7.139 Å, b = 17.218 Å, c = 10.831 Å
B ×4 at 0.3042 0.7298 0.7500; neighbours 3 O at 1.36–1.42 Å
B ×8 at 0.7159 0.0027 0.5005; neighbours 3 O at 1.36–1.39 Å
Pb ×4 at 0.9207 0.0261 0.7500; neighbours 3 O at 2.26–2.32 Å
Pb ×4 at 0.4119 0.9364 0.7500; neighbours 7 O at 2.32–3.02 Å
Pb ×8 at 0.0334 0.8402 0.5776; neighbours 4 O at 2.26–2.83 Å, 1 Br at 3.13 Å
Pb ×8 at 0.4718 0.1551 0.9387; neighbours 4 O at 2.26–2.71 Å, 1 Br at 3.17 Å
Br ×4 at 0.8271 0.7223 0.7500; neighbours 4 Pb at 3.13–3.17 Å
O ×8 at 0.7653 0.9603 0.6017; neighbours 1 B at 1.36 Å, 3 Pb at 2.26–3.02 Å
O ×4 at 0.0893 0.9106 0.7500; neighbours 4 Pb at 2.26–2.35 Å
O ×8 at 0.3480 0.0329 0.8940; neighbours 1 B at 1.38 Å, 2 Pb at 2.32 Å
O ×8 at 0.2746 0.7624 0.6371; neighbours 1 B at 1.36 Å, 2 Pb at 2.27–2.71 Å
O ×4 at 0.6075 0.1557 0.7500; neighbours 1 B at 1.42 Å, 2 Pb at 2.26 Å
O ×8 at 0.2724 0.9166 0.5002; neighbours 1 B at 1.39 Å, 3 Pb at 2.30–2.90 Å
Volume 332.8 Å³ per formula unit, formation energy -34.98 eV per formula unit